Crystal structures (computed, ±5 kJ/mol per atom)

BaSm5Al3Si9N20O
Space group P1 (No. 1), 39 atoms in the conventional cell
Cell: a = 6.006 Å, b = 9.454 Å, c = 9.552 Å, α = 60.96 °, β = 89.94 °, γ = 89.99 °
Ba ×1; neighbours 2 O at 2.86–3.15 Å, 7 N at 3.01–3.70 Å
Sm ×1; neighbours 1 O at 2.32 Å, 5 N at 2.33–2.51 Å
Sm ×1; neighbours 10 N at 2.44–3.17 Å
Sm ×1; neighbours 5 N at 2.31–2.55 Å, 1 O at 2.34 Å
Sm ×1; neighbours 10 N at 2.42–3.25 Å
Sm ×1; neighbours 5 N at 2.31–2.61 Å, 1 O at 2.36 Å
Al ×1; neighbours 4 N at 1.80–1.92 Å
Al ×1; neighbours 4 N at 1.82–1.94 Å
Al ×1; neighbours 4 N at 1.81–1.92 Å
Si ×1; neighbours 4 N at 1.70–1.93 Å
Si ×1; neighbours 4 N at 1.71–1.80 Å
Si ×1; neighbours 4 N at 1.72–1.89 Å
Si ×1; neighbours 4 N at 1.70–1.79 Å
Si ×1; neighbours 4 N at 1.69–1.92 Å
Si ×1; neighbours 4 N at 1.70–1.92 Å
Si ×1; neighbours 4 N at 1.70–1.80 Å
Si ×1; neighbours 4 N at 1.72–1.91 Å
Si ×1; neighbours 4 N at 1.70–1.95 Å
N ×1; neighbours 3 Si at 1.80–1.95 Å, 1 Al at 1.94 Å
N ×1; neighbours 2 Si at 1.75 Å, 3 Sm at 2.51–2.75 Å
N ×1; neighbours 2 Si at 1.72 Å, 2 Sm at 2.41–3.14 Å, 1 Ba at 3.28 Å
N ×1; neighbours 2 Si at 1.71 Å, 2 Sm at 2.49–2.53 Å
N ×1; neighbours 1 Si at 1.71 Å, 1 Al at 1.82 Å, 2 Sm at 2.31–3.12 Å, 1 Ba at 3.04 Å
N ×1; neighbours 1 Si at 1.70 Å, 1 Al at 1.80 Å, 2 Sm at 2.37–2.44 Å
N ×1; neighbours 2 Si at 1.71 Å, 1 Al at 1.84 Å, 1 Sm at 2.47 Å
N ×1; neighbours 2 Si at 1.70–1.72 Å, 2 Sm at 2.49–2.51 Å
N ×1; neighbours 3 Si at 1.80–1.92 Å, 1 Al at 1.92 Å
N ×1; neighbours 2 Si at 1.71–1.73 Å, 2 Sm at 2.40–3.17 Å, 1 Ba at 3.19 Å
N ×1; neighbours 2 Si at 1.75 Å, 3 Sm at 2.55–2.80 Å
N ×1; neighbours 2 Si at 1.73 Å, 2 Sm at 2.41–3.25 Å, 1 Ba at 3.26 Å
N ×1; neighbours 2 Si at 1.72 Å, 2 Sm at 2.50–2.53 Å
N ×1; neighbours 1 Si at 1.70 Å, 1 Al at 1.84 Å, 2 Sm at 2.33–3.22 Å, 1 Ba at 3.10 Å
N ×1; neighbours 2 Si at 1.74 Å, 3 Sm at 2.61–2.79 Å
N ×1; neighbours 1 Si at 1.69 Å, 1 Al at 1.82 Å, 2 Sm at 2.38–2.48 Å
N ×1; neighbours 1 Si at 1.70 Å, 2 Al at 1.83 Å, 1 Sm at 2.42 Å
N ×1; neighbours 3 Si at 1.79–1.91 Å, 1 Al at 1.92 Å
N ×1; neighbours 1 Si at 1.70 Å, 1 Al at 1.81 Å, 2 Sm at 2.38–2.46 Å, 1 Ba at 3.70 Å
N ×1; neighbours 1 Si at 1.70 Å, 1 Al at 1.82 Å, 2 Sm at 2.31–3.23 Å, 1 Ba at 3.01 Å
O ×1; neighbours 3 Sm at 2.32–2.36 Å, 2 Ba at 2.86–3.15 Å
Volume 474.2 Å³ per formula unit, formation energy -5784 kJ/mol

TmH9C5N2O8
Space group C2 (No. 5), 50 atoms in the conventional cell
Cell: a = 11.177 Å, b = 6.985 Å, c = 6.457 Å, β = 108.83 °
Tm ×2; neighbours 8 O at 2.27–2.38 Å
H ×4; neighbours 1 N at 1.02 Å
H ×4; neighbours 1 N at 1.01 Å
H ×4; neighbours 1 C at 1.09 Å
H ×4; neighbours 1 C at 1.10 Å
H ×2; neighbours 1 C at 1.09 Å
C ×4; neighbours 1 H at 1.09 Å, 1 O at 1.25 Å, 1 N at 1.31 Å
C ×4; neighbours 1 H at 1.10 Å, 2 O at 1.24–1.26 Å
C ×2; neighbours 1 H at 1.09 Å, 2 O at 1.26 Å
N ×4; neighbours 2 H at 1.01 Å, 1 C at 1.31 Å
O ×4; neighbours 1 C at 1.26 Å, 1 Tm at 2.38 Å
O ×4; neighbours 1 C at 1.26 Å, 1 Tm at 2.27 Å
O ×4; neighbours 1 C at 1.25 Å, 1 Tm at 2.32 Å
O ×4; neighbours 1 C at 1.24 Å, 1 Tm at 2.38 Å
Volume 238.6 Å³ per formula unit, formation energy -2636 kJ/mol

LuRh2Ga
Space group Fm-3m (No. 225), 16 atoms in the conventional cell
Cell: a = 6.293 Å
Lu ×4; neighbours 8 Rh at 2.73 Å, 6 Ga at 3.15 Å, 12 Lu at 4.45 Å
Ga ×4; neighbours 8 Rh at 2.73 Å, 6 Lu at 3.15 Å
Rh ×8; neighbours 4 Ga at 2.73 Å, 4 Lu at 2.73 Å, 6 Rh at 3.15 Å
Volume 62.3 Å³ per formula unit, formation energy -366 kJ/mol

Bi2O3
Space group P-1 (No. 2), 5 atoms in the conventional cell
Cell: a = 3.667 Å, b = 4.243 Å, c = 5.496 Å, α = 92.78 °, β = 103.12 °, γ = 91.28 °
Bi ×2; neighbours 6 O at 2.14–2.89 Å
O ×2; neighbours 4 Bi at 2.14–2.63 Å
O ×1; neighbours 4 Bi at 2.20–2.89 Å
Volume 83.1 Å³ per formula unit, formation energy -530 kJ/mol

---

Crystal structures (±1.2 kcal/mol per atom)

### Sm2AuAs3
Space group P2/m (No. 10), 6 atoms in the conventional cell
Cell: a = 3.899 Å, b = 3.115 Å, c = 11.951 Å, β = 90.48 °
Sm ×2 at 0.0041 0.0000 0.6625; neighbours 8 As at 2.98–3.16 Å, 5 Sm at 3.12–3.90 Å
As ×2 at 0.4919 0.5000 0.2015; neighbours 1 Au at 2.41 Å, 4 Sm at 2.98 Å
As ×1 at 0.5000 0.5000 0.5000; neighbours 8 Sm at 3.16 Å
Au ×1 at 0.5000 0.5000 0.0000; neighbours 2 As at 2.41 Å, 2 Au at 3.12 Å
Volume 145.2 Å³ per formula unit, formation energy -97 kcal/mol

### Na2H3PTeO11
Space group P1 (No. 1), 36 atoms in the conventional cell
Cell: a = 5.767 Å, b = 5.997 Å, c = 14.823 Å, α = 79.52 °, β = 85.76 °, γ = 63.38 °
Na ×1 at 0.4059 0.3509 0.0695; neighbours 6 O at 2.30–2.78 Å
Na ×1 at 0.5717 0.7103 0.5644; neighbours 6 O at 2.26–2.57 Å
Na ×1 at 0.4175 0.1316 0.3338; neighbours 7 O at 2.33–2.52 Å
Na ×1 at 0.6053 0.5569 0.8404; neighbours 8 O at 2.35–2.99 Å
Te ×1 at 0.2692 0.3193 0.7293; neighbours 6 O at 1.82–1.94 Å
Te ×1 at 0.8158 0.5261 0.2180; neighbours 6 O at 1.80–2.35 Å
P ×1 at 0.0354 0.0536 0.9978; neighbours 4 O at 1.47–1.77 Å
P ×1 at 0.9225 0.0484 0.4622; neighbours 4 O at 1.49–1.65 Å
H ×1 at 0.2266 0.5641 0.4662; neighbours 1 O at 0.98 Å
H ×1 at 0.9911 0.3534 0.4861; neighbours 1 O at 1.00 Å
H ×1 at 0.7191 0.6442 0.0034; neighbours 1 O at 0.98 Å
H ×1 at 0.4062 0.2706 0.4809; neighbours 1 O at 0.98 Å
H ×1 at 0.9944 0.7756 0.9381; neighbours 1 O at 1.00 Å
H ×1 at 0.5765 0.9155 0.9546; neighbours 1 O at 0.97 Å
O ×1 at 0.7766 0.7085 0.3174; neighbours 1 Te at 1.93 Å, 1 Na at 2.50 Å
O ×1 at 0.5077 0.7776 0.2673; neighbours 1 Te at 1.94 Å, 1 Na at 2.33 Å
O ×1 at 0.9556 0.2758 0.7503; neighbours 1 Te at 1.94 Å, 1 Na at 2.47 Å
O ×1 at 0.7643 0.2519 0.2967; neighbours 1 O at 1.46 Å, 1 Te at 1.96 Å, 1 Na at 2.41 Å
O ×1 at 0.5219 0.9712 0.7590; neighbours 1 Te at 1.93 Å, 1 Na at 2.41 Å
O ×1 at 0.2549 0.4370 0.8390; neighbours 1 Te at 1.87 Å, 1 Na at 2.43 Å
O ×1 at 0.2369 0.4016 0.4578; neighbours 2 H at 0.98 Å, 1 Na at 2.52 Å
O ×1 at 0.7160 0.7532 0.9450; neighbours 2 H at 0.97 Å, 1 Na at 2.38 Å
O ×1 at 0.0172 0.9021 0.1104; neighbours 1 O at 1.32 Å, 1 P at 1.77 Å
O ×1 at 0.1820 0.8501 0.4965; neighbours 1 P at 1.49 Å, 1 Na at 2.26 Å
O ×1 at 0.6936 0.9942 0.4712; neighbours 1 P at 1.49 Å, 2 Na at 2.32–2.46 Å
O ×1 at 0.9966 0.0952 0.3530; neighbours 1 O at 1.46 Å, 1 P at 1.65 Å, 1 Na at 2.52 Å
O ×1 at 0.2437 0.1257 0.0069; neighbours 1 P at 1.47 Å, 1 Na at 2.30 Å
O ×1 at 0.8436 0.3063 0.4960; neighbours 1 H at 1.00 Å, 1 P at 1.57 Å, 1 Na at 2.57 Å
O ×1 at 0.7679 0.2314 0.9679; neighbours 1 P at 1.47 Å, 2 Na at 2.35–2.39 Å
O ×1 at 0.1426 0.8078 0.9526; neighbours 1 H at 1.00 Å, 1 P at 1.58 Å, 2 Na at 2.78–2.97 Å
O ×1 at 0.7900 0.9009 0.1266; neighbours 1 O at 1.32 Å, 1 Te at 2.35 Å, 1 Na at 2.64 Å
O ×1 at 0.6739 0.5106 0.1165; neighbours 1 Te at 1.80 Å, 1 Na at 2.35 Å
O ×1 at 0.4309 0.0609 0.6538; neighbours 1 Te at 1.92 Å, 1 Na at 2.48 Å
O ×1 at 0.1628 0.3889 0.2060; neighbours 1 Te at 1.80 Å, 2 Na at 2.33–2.36 Å
O ×1 at 0.4311 0.5207 0.6932; neighbours 1 Te at 1.82 Å, 2 Na at 2.32–2.55 Å
O ×1 at 0.9327 0.5077 0.6719; neighbours 1 Te at 1.92 Å, 2 Na at 2.42–2.99 Å
Volume 225.3 Å³ per formula unit, formation energy -470 kcal/mol

### LiMo3O9
Space group P-1 (No. 2), 104 atoms in the conventional cell
Cell: a = 7.498 Å, b = 12.944 Å, c = 15.305 Å, α = 103.32 °, β = 97.05 °, γ = 106.74 °
Li ×2 at 0.7560 0.9689 0.5850; neighbours 5 O at 1.96–2.17 Å
Li ×2 at 0.1285 0.4378 0.1390; neighbours 5 O at 1.92–2.13 Å
Li ×2 at 0.5126 0.8430 0.8621; neighbours 5 O at 1.92–2.18 Å
Li ×2 at 0.3942 0.2451 0.5890; neighbours 5 O at 1.90–2.38 Å
Mo ×2 at 0.3763 0.5621 0.8875; neighbours 6 O at 1.70–2.52 Å
Mo ×2 at 0.0191 0.3581 0.8844; neighbours 6 O at 1.68–2.50 Å
Mo ×2 at 0.0296 0.8608 0.8876; neighbours 6 O at 1.70–2.57 Å
Mo ×2 at 0.3835 0.0623 0.8826; neighbours 6 O at 1.68–2.42 Å
Mo ×2 at 0.1435 0.9553 0.1643; neighbours 6 O at 1.69–2.32 Å
Mo ×2 at 0.4930 0.6564 0.1635; neighbours 6 O at 1.70–2.31 Å
Mo ×2 at 0.4134 0.7613 0.5991; neighbours 6 O at 1.67–2.45 Å
Mo ×2 at 0.2590 0.9655 0.5996; neighbours 6 O at 1.71–2.36 Å
Mo ×2 at 0.9006 0.7630 0.5971; neighbours 6 O at 1.68–2.39 Å
Mo ×2 at 0.7508 0.4663 0.6005; neighbours 6 O at 1.67–2.39 Å
Mo ×2 at 0.9039 0.2633 0.5968; neighbours 6 O at 1.69–2.40 Å
Mo ×2 at 0.2613 0.4638 0.5995; neighbours 6 O at 1.68–2.35 Å
O ×2 at 0.7676 0.3580 0.8539; neighbours 2 Mo at 1.89 Å
O ×2 at 0.5791 0.5101 0.8591; neighbours 2 Mo at 1.89–2.00 Å, 1 Li at 2.09 Å
O ×2 at 0.4436 0.2030 0.8586; neighbours 2 Mo at 1.86 Å
O ×2 at 0.5818 0.4037 0.9945; neighbours 2 Mo at 1.72–2.31 Å
O ×2 at 0.3129 0.5064 0.7147; neighbours 2 Mo at 1.68–2.52 Å
O ×2 at 0.1066 0.5067 0.8574; neighbours 2 Mo at 1.90–2.00 Å, 1 Li at 2.09 Å
O ×2 at 0.9544 0.2982 0.7129; neighbours 2 Mo at 1.69–2.50 Å
O ×2 at 0.9392 0.2017 0.8586; neighbours 2 Mo at 1.87 Å
O ×2 at 0.0859 0.9080 0.0055; neighbours 2 Mo at 1.72–2.32 Å
O ×2 at 0.9469 0.7913 0.7117; neighbours 2 Mo at 1.68–2.57 Å
O ×2 at 0.3890 0.9574 0.1464; neighbours 2 Mo at 1.89 Å
O ×2 at 0.8865 0.9584 0.1360; neighbours 3 Mo at 1.94–2.37 Å
O ×2 at 0.1837 0.9937 0.2803; neighbours 1 Mo at 1.69 Å, 1 Li at 1.97 Å
O ×2 at 0.1971 0.1072 0.1431; neighbours 2 Mo at 1.89–2.00 Å, 1 Li at 2.10 Å
O ×2 at 0.9545 0.7183 0.8642; neighbours 1 Mo at 1.70 Å, 1 Li at 1.92 Å
O ×2 at 0.7269 0.1049 0.1428; neighbours 2 Mo at 1.89–2.00 Å, 1 Li at 2.09 Å
O ×2 at 0.3047 0.0082 0.7167; neighbours 2 Mo at 1.71–2.42 Å
O ×2 at 0.5623 0.8991 0.0022; neighbours 1 Mo at 1.68 Å, 1 Li at 2.05 Å
O ×2 at 0.4505 0.3045 0.7201; neighbours 1 Mo at 1.70 Å, 1 Li at 1.92 Å
O ×2 at 0.7274 0.6339 0.1363; neighbours 3 Mo at 1.94–2.35 Å
O ×2 at 0.5688 0.3116 0.1364; neighbours 1 Mo at 1.70 Å, 1 Li at 1.92 Å
O ×2 at 0.0616 0.3982 0.9994; neighbours 1 Mo at 1.68 Å, 1 Li at 2.04 Å
O ×2 at 0.5053 0.5480 0.4237; neighbours 2 Mo at 1.86 Å
O ×2 at 0.0169 0.5713 0.4181; neighbours 3 Mo at 1.97–2.12 Å
O ×2 at 0.1763 0.4009 0.4384; neighbours 3 Mo at 1.90–2.35 Å
O ×2 at 0.3071 0.5988 0.5627; neighbours 3 Mo at 1.91–2.39 Å
O ×2 at 0.8454 0.7076 0.4337; neighbours 3 Mo at 1.94–2.39 Å, 1 Li at 2.07 Å
O ×2 at 0.4701 0.9138 0.5831; neighbours 2 Mo at 1.91–1.98 Å, 1 Li at 2.05 Å
O ×2 at 0.6693 0.2945 0.5687; neighbours 3 Mo at 1.93–2.45 Å, 1 Li at 2.06 Å
O ×2 at 0.1573 0.7765 0.5673; neighbours 4 Mo at 2.00–2.40 Å
O ×2 at 0.8201 0.1164 0.5608; neighbours 2 Mo at 1.75–2.36 Å, 1 Li at 1.96 Å
O ×2 at 0.4525 0.7858 0.7130; neighbours 1 Mo at 1.67 Å, 1 Li at 2.18 Å
O ×2 at 0.6476 0.7600 0.5691; neighbours 2 Mo at 1.87 Å, 1 Li at 2.38 Å
O ×2 at 0.9867 0.9135 0.5791; neighbours 2 Mo at 1.92–1.96 Å, 1 Li at 2.06 Å
O ×2 at 0.3116 0.0862 0.5639; neighbours 1 Mo at 1.73 Å, 2 Li at 1.90–2.17 Å
O ×2 at 0.1985 0.4859 0.2849; neighbours 1 Mo at 1.67 Å, 1 Li at 2.13 Å
Volume 169.4 Å³ per formula unit, formation energy -614 kcal/mol